Relaxed crystal structure (computed, from a machine-learned potential, ±0.03 eV per atom)

### V5F11
Space group P2_1/c (No. 14), 64 atoms in the conventional cell
Cell: a = 7.891 Å, b = 14.151 Å, c = 10.573 Å, β = 129.43 °
V ×4 at 0.2575 0.8335 0.5450
V ×4 at 0.5182 0.3299 0.5779
V ×4 at 0.2591 0.1771 0.7007
V ×4 at 0.4600 0.5047 0.7354
V ×4 at 0.9997 0.6624 0.6567
F ×4 at 0.2766 0.4179 0.5405
F ×4 at 0.3174 0.0809 0.5904
F ×4 at 0.9960 0.2491 0.4984
F ×4 at 0.4900 0.5955 0.5986
F ×4 at 0.5168 0.9168 0.6182
F ×4 at 0.2188 0.5723 0.6823
F ×4 at 0.7606 0.2407 0.6328
F ×4 at 0.7482 0.7401 0.6246
F ×4 at 0.2985 0.9215 0.7239
F ×4 at 0.5081 0.2581 0.7431
F ×4 at 0.0073 0.1009 0.6674
Volume 228.0 Å³ per formula unit, formation energy -46.36 eV per formula unit